# Relaxed crystal structures (computed, ±5 kJ/mol per atom)

### Mg6NiSb
Space group Amm2 (No. 38), 16 atoms in the conventional cell
Cell: a = 4.813 Å, b = 6.140 Å, c = 11.160 Å
Mg ×4 at 0.5000 0.7573 0.4253; neighbours 1 Ni at 2.62 Å, 8 Mg at 2.98–3.22 Å, 2 Sb at 3.05 Å
Mg ×2 at 0.5000 0.0000 0.1697; neighbours 10 Mg at 3.02–3.22 Å, 2 Ni at 3.12 Å
Mg ×4 at 0.0000 0.2655 0.0964; neighbours 2 Ni at 2.81 Å, 8 Mg at 2.88–3.26 Å, 2 Sb at 3.03–3.34 Å
Mg ×2 at 0.0000 0.0000 0.3342; neighbours 10 Mg at 3.01–3.26 Å, 2 Sb at 3.07 Å
Ni ×2 at 0.5000 0.5000 0.1182; neighbours 8 Mg at 2.62–3.12 Å
Sb ×2 at 0.0000 0.5000 0.3348; neighbours 10 Mg at 3.03–3.34 Å
Volume 164.9 Å³ per formula unit, formation energy -31 kJ/mol

### MgNiSb
Space group F-43m (No. 216), 12 atoms in the conventional cell
Cell: a = 6.022 Å
Mg ×4 at 0.7500 0.7500 0.7500; neighbours 4 Ni at 2.61 Å, 6 Sb at 3.01 Å
Ni ×4 at 0.0000 0.0000 0.0000; neighbours 4 Mg at 2.61 Å, 4 Sb at 2.61 Å
Sb ×4 at 0.2500 0.2500 0.2500; neighbours 4 Ni at 2.61 Å, 6 Mg at 3.01 Å
Volume 54.6 Å³ per formula unit, formation energy -134 kJ/mol

### MgScNi2
Space group P4/mmm (No. 123), 4 atoms in the conventional cell
Cell: a = 4.369 Å, c = 3.128 Å
Mg ×1 at 0.5000 0.5000 0.0000; neighbours 8 Ni at 2.69 Å, 4 Sc at 3.09 Å, 2 Mg at 3.13 Å
Sc ×1 at 0.0000 0.0000 0.0000; neighbours 8 Ni at 2.69 Å, 4 Mg at 3.09 Å, 2 Sc at 3.13 Å
Ni ×2 at 0.5000 0.0000 0.5000; neighbours 4 Mg at 2.69 Å, 4 Sc at 2.69 Å, 4 Ni at 3.09 Å
Volume 59.7 Å³ per formula unit, formation energy -119 kJ/mol

### Mg6NiSi
Space group Pm (No. 6), 8 atoms in the conventional cell
Cell: a = 5.982 Å, b = 4.618 Å, c = 6.001 Å, β = 113.63 °
Mg ×1 at 0.6931 0.0000 0.8099; neighbours 2 Ni at 2.84–3.23 Å, 8 Mg at 2.89–3.41 Å, 2 Si at 3.04 Å
Mg ×1 at 0.1159 0.0000 0.3962; neighbours 1 Ni at 2.79 Å, 1 Si at 2.87 Å, 10 Mg at 2.92–3.41 Å
Mg ×1 at 0.8714 0.5000 0.6431; neighbours 10 Mg at 2.82–3.52 Å, 2 Ni at 3.21 Å
Mg ×1 at 0.2977 0.5000 0.1517; neighbours 2 Ni at 2.72 Å, 2 Si at 2.84 Å, 8 Mg at 2.94–3.52 Å
Mg ×1 at 0.3592 0.5000 0.6900; neighbours 2 Ni at 2.80 Å, 9 Mg at 2.82–3.19 Å
Mg ×1 at 0.8007 0.5000 0.1373; neighbours 2 Si at 2.87 Å, 9 Mg at 2.89–3.16 Å
Si ×1 at 0.5994 0.0000 0.2719; neighbours 1 Ni at 2.33 Å, 7 Mg at 2.84–3.05 Å
Ni ×1 at 0.2625 0.0000 0.8999; neighbours 1 Si at 2.33 Å, 9 Mg at 2.72–3.23 Å
Volume 151.9 Å³ per formula unit, formation energy 27 kJ/mol

### Mg14NiSi
Space group Pm (No. 6), 16 atoms in the conventional cell
Cell: a = 6.246 Å, b = 9.757 Å, c = 6.314 Å, β = 118.63 °
Mg ×1 at 0.1662 0.5000 0.3402; neighbours 12 Mg at 3.07–3.36 Å
Mg ×1 at 0.6681 0.5000 0.8398; neighbours 12 Mg at 3.05–3.41 Å
Mg ×1 at 0.6055 0.0000 0.3896; neighbours 1 Ni at 2.75 Å, 1 Si at 2.81 Å, 10 Mg at 2.93–3.38 Å
Mg ×1 at 0.6672 0.5000 0.3324; neighbours 12 Mg at 3.09–3.23 Å
Mg ×1 at 0.1641 0.0000 0.8490; neighbours 1 Ni at 2.62 Å, 1 Si at 2.78 Å, 8 Mg at 2.90–3.30 Å
Mg ×1 at 0.1760 0.5000 0.8307; neighbours 12 Mg at 3.03–3.51 Å
Mg ×2 at 0.8360 0.2237 0.1784; neighbours 1 Ni at 2.70 Å, 1 Si at 2.74 Å, 10 Mg at 3.11–3.31 Å
Mg ×2 at 0.3476 0.2020 0.6395; neighbours 11 Mg at 2.90–3.51 Å, 1 Si at 2.93 Å, 1 Ni at 2.98 Å
Mg ×2 at 0.3218 0.2464 0.1573; neighbours 1 Ni at 2.89 Å, 11 Mg at 2.93–3.38 Å
Mg ×2 at 0.8462 0.2502 0.6736; neighbours 11 Mg at 2.98–3.34 Å, 1 Si at 3.01 Å
Si ×1 at 0.7366 0.0000 0.8825; neighbours 1 Ni at 2.35 Å, 8 Mg at 2.74–3.01 Å
Ni ×1 at 0.1132 0.0000 0.2377; neighbours 1 Si at 2.35 Å, 8 Mg at 2.62–2.98 Å
Volume 337.7 Å³ per formula unit, formation energy 33 kJ/mol

### MgSm4Ni
Space group F-43m (No. 216), 96 atoms in the conventional cell
Cell: a = 13.750 Å
Sm ×16 at 0.0962 0.0962 0.0962; neighbours 3 Ni at 2.82 Å, 3 Mg at 3.51 Å, 9 Sm at 3.53–3.74 Å
Sm ×24 at 0.9383 0.7500 0.7500; neighbours 2 Ni at 2.83 Å, 2 Mg at 3.55 Å, 10 Sm at 3.65–3.70 Å
Sm ×24 at 0.3140 0.0000 0.0000; neighbours 2 Mg at 3.33 Å, 2 Ni at 3.53 Å, 10 Sm at 3.53–3.65 Å
Mg ×16 at 0.3290 0.3290 0.3290; neighbours 3 Mg at 3.07 Å, 9 Sm at 3.33–3.55 Å
Ni ×16 at 0.8917 0.8917 0.8917; neighbours 9 Sm at 2.82–3.53 Å
Volume 162.5 Å³ per formula unit, formation energy -103 kJ/mol